## Relaxed crystal structure (computed, ±5 kJ/mol per atom)

### Ce3Hg
Space group I4/mmm (No. 139), 8 atoms in the conventional cell
Cell: a = 4.765 Å, c = 9.819 Å
Ce ×4 at 0.5000 0.0000 0.7500; neighbours 14 Ce at 3.37–4.91 Å, 4 Hg at 3.42 Å
Ce ×2 at 0.0000 0.0000 0.5000; neighbours 4 Hg at 3.37 Å, 12 Ce at 3.42–4.76 Å
Hg ×2 at 0.5000 0.5000 0.5000; neighbours 12 Ce at 3.37–3.42 Å
Volume 111.5 Å³ per formula unit, formation energy -99 kJ/mol

## Relaxed crystal structures (±1.2 kcal/mol per atom)

### LiCeHg2
Space group Fm-3m (No. 225), 16 atoms in the conventional cell
Cell: a = 7.214 Å
Li ×4 at 0.0000 0.5000 0.5000; neighbours 8 Hg at 3.12 Å, 6 Ce at 3.61 Å
Ce ×4 at 0.0000 0.0000 0.5000; neighbours 8 Hg at 3.12 Å, 6 Li at 3.61 Å
Hg ×8 at 0.2500 0.7500 0.7500; neighbours 4 Ce at 3.12 Å, 4 Li at 3.12 Å
Volume 93.9 Å³ per formula unit, formation energy -49 kcal/mol

---

### NaCeHg2
Space group Fm-3m (No. 225), 16 atoms in the conventional cell
Cell: a = 7.389 Å
Na ×4 at 0.5000 0.5000 0.0000; neighbours 8 Hg at 3.20 Å, 6 Ce at 3.69 Å
Ce ×4 at 0.5000 0.5000 0.5000; neighbours 8 Hg at 3.20 Å, 6 Na at 3.69 Å
Hg ×8 at 0.7500 0.2500 0.7500; neighbours 4 Na at 3.20 Å, 4 Ce at 3.20 Å
Volume 100.9 Å³ per formula unit, formation energy -41 kcal/mol

---

### CePdHg
Space group P-62m (No. 189), 9 atoms in the conventional cell
Cell: a = 7.738 Å, c = 3.898 Å
Ce ×3 at 0.3990 0.3990 0.0000; neighbours 5 Pd at 3.07–3.09 Å, 6 Hg at 3.27–3.34 Å, 6 Ce at 3.90–4.10 Å
Hg ×3 at 0.7378 0.7378 0.5000; neighbours 4 Pd at 2.81–2.89 Å, 6 Ce at 3.27–3.34 Å
Pd ×2 at 0.6667 0.3333 0.5000; neighbours 3 Hg at 2.89 Å, 6 Ce at 3.07 Å
Pd ×1 at 0.0000 0.0000 0.0000; neighbours 6 Hg at 2.81 Å, 3 Ce at 3.09 Å
Volume 67.4 Å³ per formula unit, formation energy -57 kcal/mol